# Relaxed crystal structure (computed, machine-learned potential, ±0.03 eV per atom)

### MgCu2AsO7
Space group P1 (No. 1), 11 atoms in the conventional cell
Cell: a = 4.987 Å, b = 5.206 Å, c = 5.821 Å, α = 86.74 °, β = 65.70 °, γ = 81.60 °
Mg ×1; neighbours 6 O at 2.02–2.14 Å
Cu ×1; neighbours 5 O at 1.82–2.39 Å
Cu ×1; neighbours 5 O at 1.82–2.30 Å
As ×1; neighbours 4 O at 1.64–1.70 Å
O ×1; neighbours 1 As at 1.70 Å, 2 Cu at 1.83–2.30 Å
O ×1; neighbours 1 As at 1.64 Å, 1 Mg at 2.02 Å, 1 Cu at 2.39 Å
O ×1; neighbours 2 Cu at 1.82 Å, 1 Mg at 2.06 Å
O ×1; neighbours 1 As at 1.70 Å, 1 Cu at 1.87 Å, 1 Mg at 2.09 Å
O ×1; neighbours 2 Cu at 1.82–1.84 Å, 1 Mg at 2.06 Å
O ×1; neighbours 1 Cu at 1.83 Å, 1 Mg at 2.08 Å
O ×1; neighbours 1 As at 1.70 Å, 1 Cu at 1.87 Å, 1 Mg at 2.14 Å
Volume 136.3 Å³ per formula unit, formation energy -12.49 eV per formula unit